Crystal structures (calculated, ±0.05 eV per atom)

Na2CdSn
Space group P6_3/mmc (No. 194), 8 atoms in the conventional cell
Cell: a = 4.959 Å, c = 10.002 Å
Na ×4 at 0.6667 0.3333 0.5815; neighbours 4 Na at 3.29–3.37 Å, 4 Sn at 3.32 Å, 3 Cd at 3.32 Å
Cd ×2 at 0.0000 0.0000 0.7500; neighbours 3 Sn at 2.86 Å, 6 Na at 3.32 Å
Sn ×2 at 0.3333 0.6667 0.7500; neighbours 3 Cd at 2.86 Å, 8 Na at 3.32 Å
Volume 106.5 Å³ per formula unit, formation energy -0.96 eV per formula unit

---

NaSr2Cd
Space group Fm-3m (No. 225), 16 atoms in the conventional cell
Cell: a = 8.363 Å
Na ×4 at 0.5000 0.5000 0.0000; neighbours 8 Sr at 3.62 Å
Sr ×8 at 0.2500 0.2500 0.7500; neighbours 4 Cd at 3.62 Å, 4 Na at 3.62 Å, 6 Sr at 4.18 Å
Cd ×4 at 0.5000 0.0000 0.0000; neighbours 8 Sr at 3.62 Å
Volume 146.2 Å³ per formula unit, formation energy -0.38 eV per formula unit

---

NaCdTl2
Space group Fm-3m (No. 225), 16 atoms in the conventional cell
Cell: a = 7.315 Å
Na ×4 at 0.0000 0.0000 0.0000; neighbours 8 Tl at 3.17 Å, 6 Cd at 3.66 Å
Tl ×8 at 0.2500 0.2500 0.7500; neighbours 4 Cd at 3.17 Å, 4 Na at 3.17 Å
Cd ×4 at 0.0000 0.5000 0.0000; neighbours 8 Tl at 3.17 Å, 6 Na at 3.66 Å
Volume 97.9 Å³ per formula unit, formation energy -0.34 eV per formula unit

---

Cd2Nb2O7
Space group Ima2 (No. 46), 44 atoms in the conventional cell
Cell: a = 7.295 Å, b = 10.358 Å, c = 7.335 Å
Nb ×4 at 0.2500 0.7586 0.2657; neighbours 6 O at 1.88–2.07 Å
Nb ×4 at 0.0000 0.5000 0.0135; neighbours 6 O at 1.88–2.06 Å
Cd ×4 at 0.7500 0.7429 0.7547; neighbours 5 O at 2.24–2.55 Å
Cd ×4 at 0.0000 0.5000 0.5087; neighbours 6 O at 2.24–2.61 Å
O ×8 at 0.5530 0.3759 0.7998; neighbours 2 Nb at 1.90–2.06 Å, 2 Cd at 2.52–2.55 Å
O ×4 at 0.2500 0.3747 0.4972; neighbours 4 Cd at 2.24 Å
O ×4 at 0.7500 0.9328 0.4902; neighbours 2 Nb at 1.96 Å, 1 Cd at 2.51 Å
O ×4 at 0.7500 0.3195 0.4968; neighbours 2 Nb at 1.88–2.07 Å, 2 Cd at 2.61 Å
O ×8 at 0.5591 0.3732 0.1868; neighbours 2 Nb at 1.88–2.03 Å
Volume 138.5 Å³ per formula unit, formation energy -25.79 eV per formula unit

---

CdNb2O6
Space group Pbcn (No. 60), 36 atoms in the conventional cell
Cell: a = 14.752 Å, b = 5.834 Å, c = 5.122 Å
Nb ×8 at 0.8347 0.3193 0.7651; neighbours 6 O at 1.79–2.32 Å
Cd ×4 at 0.0000 0.1956 0.2500; neighbours 6 O at 2.22–2.34 Å
O ×8 at 0.9134 0.1162 0.8939; neighbours 1 Nb at 1.79 Å, 2 Cd at 2.27–2.34 Å
O ×8 at 0.8976 0.4095 0.4547; neighbours 2 Nb at 1.91–2.08 Å, 1 Cd at 2.22 Å
O ×8 at 0.7561 0.3710 0.0949; neighbours 3 Nb at 1.95–2.32 Å
Volume 110.2 Å³ per formula unit, formation energy -23.28 eV per formula unit

---

CdNb6S8
Space group P-3 (No. 147), 15 atoms in the conventional cell
Cell: a = 9.598 Å, c = 3.333 Å
Nb ×6 at 0.1127 0.6270 0.2501; neighbours 6 S at 2.45–2.62 Å, 2 Nb at 2.85 Å
Cd ×1 at 0.0000 0.0000 0.5000; neighbours 2 Cd at 3.33 Å
S ×2 at 0.6667 0.3333 0.2497; neighbours 6 Nb at 2.57 Å
S ×6 at 0.2853 0.9413 0.2496; neighbours 4 Nb at 2.45–2.62 Å
Volume 265.9 Å³ per formula unit, formation energy -17.81 eV per formula unit

* * *

Crystal structures (±0.05 eV/atom)

NdCd
Space group Pm-3m (No. 221), 2 atoms in the conventional cell
Cell: a = 3.793 Å
Nd ×1; neighbours 8 Cd at 3.29 Å, 6 Nd at 3.79 Å
Cd ×1; neighbours 8 Nd at 3.29 Å
Volume 54.6 Å³ per formula unit, formation energy -0.358 eV/atom
Same arrangement of atoms: PrAl, YbIn, MgC, SrTe

Nd11Cd45
Space group F-43m (No. 216), 448 atoms in the conventional cell
Cell: a = 21.621 Å
Nd ×4
Nd ×48
Nd ×4
Nd ×16
Nd ×16
Cd ×16
Cd ×16
Cd ×24
Cd ×48
Cd ×16
Cd ×48
Cd ×4
Cd ×48
Cd ×48
Cd ×4
Cd ×16
Cd ×24
Cd ×48
Volume 1263.3 Å³ per formula unit, formation energy -0.310 eV/atom
Same arrangement of atoms: Sm11Hg45, Nd11Hg45, Ho11Cd45, Y11Cd45

Nd3Cd
Space group P6_3/mmc (No. 194), 8 atoms in the conventional cell
Cell: a = 6.971 Å, c = 5.539 Å
Nd ×6; neighbours 12 Nd at 3.34–4.82 Å, 4 Cd at 3.37–3.49 Å
Cd ×2; neighbours 12 Nd at 3.37–3.49 Å
Volume 116.6 Å³ per formula unit, formation energy -0.142 eV/atom
Same arrangement of atoms: Lu3Sn, La3Ti, Ac3Cd, Ti3Si

NdCd2
Space group P6/mmm (No. 191), 3 atoms in the conventional cell
Cell: a = 5.001 Å, c = 3.404 Å
Nd ×1; neighbours 12 Cd at 3.35 Å, 8 Nd at 3.40–5.00 Å
Cd ×2; neighbours 5 Cd at 2.89–3.40 Å, 6 Nd at 3.35 Å
Volume 73.7 Å³ per formula unit, formation energy -0.387 eV/atom
Same arrangement of atoms: ThAu2